Crystal structures (computed, from a machine-learned potential, ±0.05 eV per atom)

### AgGdSe2
Space group P-3m1 (No. 164), 4 atoms in the conventional cell
Cell: a = 4.069 Å, c = 6.661 Å
Gd ×1 at 0.0000 0.0000 0.5000; neighbours 6 Se at 2.88 Å
Ag ×1 at 0.0000 0.0000 0.0000; neighbours 6 Se at 2.88 Å
Se ×2 at 0.3333 0.6667 0.7494; neighbours 3 Gd at 2.88 Å, 3 Ag at 2.88 Å
Volume 95.5 Å³ per formula unit, formation energy -5.52 eV per formula unit

### PtCl2
Space group R-3m (No. 166), 54 atoms in the conventional cell
Cell: a = 13.052 Å, c = 8.518 Å
Pt ×18 at 0.0846 0.1692 0.8386; neighbours 4 Cl at 2.31 Å
Cl ×18 at 0.5816 0.9149 0.6667; neighbours 2 Pt at 2.31 Å
Cl ×18 at 0.0835 0.9165 0.3151; neighbours 2 Pt at 2.31 Å
Volume 69.8 Å³ per formula unit, formation energy -1.37 eV per formula unit

### KZrCuTe3
Space group Cmc2_1 (No. 36), 24 atoms in the conventional cell
Cell: a = 4.092 Å, b = 15.310 Å, c = 10.906 Å
K ×4 at 0.5000 0.2523 0.2496; neighbours 8 Te at 3.47–3.81 Å, 2 Cu at 3.84 Å, 2 K at 4.09 Å, 1 Zr at 4.57 Å
Zr ×4 at 0.0000 0.0020 0.4792; neighbours 6 Te at 2.81–3.04 Å, 4 Cu at 3.23–3.68 Å, 2 Zr at 4.09 Å, 1 K at 4.57 Å
Cu ×4 at 0.0000 0.4645 0.2556; neighbours 4 Te at 2.57–2.63 Å, 4 Zr at 3.23–3.68 Å, 2 K at 3.84 Å
Te ×4 at 0.0000 0.3690 0.4492; neighbours 1 Cu at 2.57 Å, 2 Zr at 2.90 Å, 3 K at 3.48–3.77 Å
Te ×4 at 0.5000 0.1269 0.5510; neighbours 1 Cu at 2.63 Å, 2 Zr at 2.91 Å, 3 K at 3.51–3.81 Å
Te ×4 at 0.0000 0.0698 0.2394; neighbours 2 Cu at 2.61 Å, 2 Zr at 2.81–3.04 Å, 2 K at 3.47 Å
Volume 170.8 Å³ per formula unit, formation energy -5.67 eV per formula unit

### LiMnB2O5
Space group P-1 (No. 2), 36 atoms in the conventional cell
Cell: a = 6.673 Å, b = 7.127 Å, c = 9.307 Å, α = 100.63 °, β = 101.43 °, γ = 116.49 °
Li ×2 at 0.1817 0.4299 0.3044; neighbours 4 O at 1.93–2.43 Å
Li ×2 at 0.7049 0.9641 0.2432; neighbours 5 O at 1.97–2.12 Å
Mn ×2 at 0.0631 0.7611 0.1677; neighbours 5 O at 1.85–2.08 Å
Mn ×2 at 0.2591 0.4998 0.6796; neighbours 5 O at 1.88–2.08 Å
B ×2 at 0.1829 0.1241 0.4300; neighbours 3 O at 1.36–1.40 Å
B ×2 at 0.2246 0.8231 0.5071; neighbours 3 O at 1.33–1.40 Å
B ×2 at 0.7147 0.7192 0.9207; neighbours 3 O at 1.36–1.39 Å
B ×2 at 0.3858 0.7056 0.0112; neighbours 3 O at 1.33–1.39 Å
O ×2 at 0.2207 0.3320 0.4847; neighbours 1 B at 1.36 Å, 1 Mn at 1.88 Å, 1 Li at 1.95 Å
O ×2 at 0.0351 0.9965 0.2841; neighbours 1 B at 1.36 Å, 1 Mn at 1.93 Å, 1 Li at 2.06 Å
O ×2 at 0.9389 0.7571 0.9697; neighbours 1 B at 1.36 Å, 1 Mn at 1.85 Å, 1 Li at 2.43 Å
O ×2 at 0.1029 0.6743 0.3586; neighbours 1 B at 1.39 Å, 2 Mn at 1.99–2.08 Å, 1 Li at 2.04 Å
O ×2 at 0.7258 0.2321 0.3672; neighbours 1 B at 1.33 Å, 1 Li at 1.97 Å, 1 Mn at 2.00 Å
O ×2 at 0.5797 0.5973 0.7712; neighbours 1 B at 1.36 Å, 1 Mn at 1.88 Å, 1 Li at 1.93 Å
O ×2 at 0.6244 0.7939 0.0263; neighbours 2 B at 1.39 Å, 1 Li at 1.98 Å
O ×2 at 0.7133 0.9554 0.4702; neighbours 2 B at 1.40 Å, 1 Li at 2.12 Å
O ×2 at 0.2204 0.5532 0.8761; neighbours 1 B at 1.36 Å, 2 Mn at 1.89–2.08 Å
O ×2 at 0.6582 0.2250 0.8618; neighbours 1 B at 1.33 Å, 1 Mn at 1.90 Å, 1 Li at 2.07 Å
Volume 92.3 Å³ per formula unit, formation energy -21.87 eV per formula unit

### TmPdAl
Space group Pnma (No. 62), 12 atoms in the conventional cell
Cell: a = 6.777 Å, b = 4.355 Å, c = 7.700 Å
Tm ×4 at 0.0299 0.2500 0.3188; neighbours 6 Pd at 2.83–3.80 Å, 6 Al at 3.04–3.23 Å, 6 Tm at 3.55–4.36 Å
Al ×4 at 0.1454 0.2500 0.9374; neighbours 4 Pd at 2.57–2.65 Å, 6 Tm at 3.04–3.23 Å
Pd ×4 at 0.2708 0.2500 0.6183; neighbours 4 Al at 2.57–2.65 Å, 6 Tm at 2.83–3.80 Å
Volume 56.8 Å³ per formula unit, formation energy -2.80 eV per formula unit

### BNF8
Space group Pbcm (No. 57), 40 atoms in the conventional cell
Cell: a = 5.121 Å, b = 9.805 Å, c = 9.570 Å
B ×4 at 0.3949 0.4892 0.7500; neighbours 4 F at 1.39 Å
N ×4 at 0.9725 0.7500 0.5000; neighbours 4 F at 1.30 Å
F ×8 at 0.8250 0.6599 0.5617; neighbours 1 N at 1.30 Å
F ×8 at 0.1197 0.6890 0.4082; neighbours 1 N at 1.30 Å
F ×8 at 0.2988 0.5537 0.8694; neighbours 1 B at 1.40 Å
F ×4 at 0.3145 0.3525 0.7500; neighbours 1 B at 1.40 Å
F ×4 at 0.6668 0.4935 0.7500; neighbours 1 B at 1.39 Å
Volume 120.1 Å³ per formula unit, formation energy -15.12 eV per formula unit